# Crystal structures (calculated, ±0.05 eV/atom)

Mn3O4
Space group Pbcm (No. 57), 28 atoms in the conventional cell
Cell: a = 3.001 Å, b = 9.770 Å, c = 9.563 Å
Mn ×4 at 0.3097 0.3566 0.7500; neighbours 8 O at 2.14–2.61 Å
Mn ×8 at 0.7904 0.3850 0.4302; neighbours 6 O at 1.91–2.29 Å
O ×4 at 0.3713 0.2500 0.5000; neighbours 6 Mn at 1.94–2.61 Å
O ×4 at 0.1932 0.6997 0.7500; neighbours 4 Mn at 1.91–2.15 Å
O ×8 at 0.7915 0.0289 0.1116; neighbours 5 Mn at 1.93–2.33 Å
Volume 70.1 Å³ per formula unit, formation energy -2.054 eV/atom

ZnS
Space group P1 (No. 1), 100 atoms in the conventional cell
Cell: a = 12.653 Å, b = 12.810 Å, c = 13.357 Å, α = 86.53 °, β = 86.69 °, γ = 82.42 °
Zn: neighbours 1 to 5 S at 2.17–2.82 Å, 0 to 2 Zn at 2.42–2.48 Å
S: neighbours 0 to 5 Zn at 2.17–2.82 Å, 0 to 2 S at 2.02–2.15 Å
Volume 42.8 Å³ per formula unit, formation energy -0.614 eV/atom

Cs2YInCl6
Space group Fm-3m (No. 225), 40 atoms in the conventional cell
Cell: a = 11.198 Å
Cs ×8 at 0.7500 0.2500 0.7500; neighbours 12 Cl at 3.96 Å
Y ×4 at 0.5000 0.0000 0.0000; neighbours 6 Cl at 2.61 Å
In ×4 at 0.0000 0.0000 0.0000; neighbours 6 Cl at 2.99 Å
Cl ×24 at 0.7327 0.0000 0.0000; neighbours 1 Y at 2.61 Å, 1 In at 2.99 Å, 4 Cs at 3.96 Å
Volume 351.1 Å³ per formula unit, formation energy -2.206 eV/atom

Mg2CdSn
Space group I-4m2 (No. 119), 8 atoms in the conventional cell
Cell: a = 4.358 Å, c = 9.329 Å
Mg ×2 at 0.0000 0.5000 0.2500; neighbours 4 Cd at 3.08 Å, 4 Sn at 3.19 Å, 4 Mg at 3.19 Å
Mg ×2 at 0.0000 0.0000 0.0000; neighbours 4 Sn at 3.08 Å, 4 Mg at 3.19 Å, 4 Cd at 3.19 Å
Cd ×2 at 0.5000 0.0000 0.2500; neighbours 8 Mg at 3.08–3.19 Å, 4 Sn at 3.19 Å
Sn ×2 at 0.5000 0.5000 0.0000; neighbours 8 Mg at 3.08–3.19 Å, 4 Cd at 3.19 Å
Volume 88.6 Å³ per formula unit, formation energy -0.097 eV/atom


# Average voltages against Li, lowest structures at 0 K (±0.13 V)

composition without Li  step                            Li per unit of it  voltage against Li metal (V)
MnV3O8                  MnV3O8 to Li2MnV3O8             0 to 2             2.99
Mn2FeO6                 Li3Mn4Fe2O12 to Li3Mn2FeO6      1.5 to 3           2.89
Mn2H3P4O16              Li2Mn2H3P4O16 to Li4Mn2H3P4O16  2 to 4             4.42
Mn2O3                   Mn2O3 to LiMn2O3                0 to 1             2.50


# Lowest-energy products of mixtures of solids, 0 K

6 MnO + TcO2 ⟶ Tc + 2 Mn3O4
Formation energies (kcal/mol): MnO −94.2; TcO2 −107.2; Tc 0.0; Mn3O4 −338.7.
ΔE = 1×(0.0) + 2×(−338.7) − 6×(−94.2) − 1×(−107.2) ≈ −5 ± 7 kcal/mol

IrSe2 + SiSe2: no products of lower energy found

8 PdO + 3 U ⟶ 8 Pd + U3O8
Formation energies (kcal/mol): PdO −26.98; U 0.00; Pd 0.00; U3O8 −868.44.
ΔE = 8×(0.00) + 1×(−868.44) − 8×(−26.98) − 3×(0.00) ≈ −653 ± 9 kcal/mol

3 CuF2 + 2 Er ⟶ 3 Cu + 2 ErF3
Formation energies (kcal/mol): CuF2 −129; Er 0; Cu 0; ErF3 −408.
ΔE = 3×(0) + 2×(−408) − 3×(−129) − 2×(0) = −429 ± 5 kcal/mol

FeCl3 + TlCl3: no products of lower energy found

SiBr4 + 4 Ni ⟶ 2 NiBr2 + Ni2Si
Formation energies (kcal/mol): SiBr4 −107.6; Ni 0.0; NiBr2 −49.2; Ni2Si −37.3.
ΔE = 2×(−49.2) + 1×(−37.3) − 1×(−107.6) − 4×(0.0) ≈ −28 ± 4 kcal/mol


# Crystal structure (±0.03 eV/atom)

Mn3O4
Space group Pmc2_1 (No. 26), 28 atoms in the conventional cell
Cell: a = 2.835 Å, b = 13.110 Å, c = 8.999 Å
Mn ×2 at 0.5000 0.3606 0.1774; neighbours 5 O at 2.01–2.17 Å
Mn ×2 at 0.5000 0.1399 0.2202; neighbours 7 O at 2.08–2.45 Å
Mn ×2 at 0.0000 0.1589 0.6073; neighbours 5 O at 1.87–2.21 Å, 1 Mn at 2.75 Å
Mn ×2 at 0.0000 0.2523 0.8806; neighbours 6 O at 1.88–2.32 Å, 1 Mn at 2.75 Å
Mn ×2 at 0.5000 0.0372 0.8993; neighbours 6 O at 1.93–2.22 Å
Mn ×2 at 0.5000 0.5835 0.1835; neighbours 5 O at 1.89–2.52 Å
O ×2 at 0.0000 0.4839 0.1992; neighbours 4 Mn at 1.93–2.16 Å
O ×2 at 0.5000 0.6620 0.4390; neighbours 4 Mn at 1.88–2.52 Å
O ×2 at 0.0000 0.0137 0.2736; neighbours 4 Mn at 1.93–2.23 Å
O ×2 at 0.5000 0.1216 0.4839; neighbours 4 Mn at 1.87–2.39 Å
O ×2 at 0.0000 0.3251 0.6455; neighbours 4 Mn at 1.89–2.32 Å
O ×2 at 0.0000 0.8923 0.5038; neighbours 5 Mn at 1.94–2.45 Å
O ×2 at 0.5000 0.1746 0.7642; neighbours 5 Mn at 2.01–2.17 Å
O ×2 at 0.0000 0.7442 0.7224; neighbours 4 Mn at 2.01–2.08 Å
Volume 83.6 Å³ per formula unit, formation energy -1.903 eV/atom


# Average voltages against Li, lowest structures at 0 K (±0.14 V)

| composition without Li | step | Li per unit of it | voltage against Li metal (V) |
| --- | --- | --- | --- |
| MnCr3O8 | Li2MnCr3O8 to Li3MnCr3O8 | 2 to 3 | 3.35 |
| MnCr3O8 | Li3MnCr3O8 to Li4MnCr3O8 | 3 to 4 | 2.90 |
| MnCr3P4O16 | MnCr3P4O16 to Li4MnCr3P4O16 | 0 to 4 | 2.92 |
| MnFeO4 | LiMnFeO4 to Li2MnFeO4 | 1 to 2 | 2.93 |


# Lowest-energy products of mixtures of solids, 0 K

MnO2 + CuO ⟶ CuMnO3   -5 ± 8 kJ/mol
EuSe + MnSe: no products of lower energy found


3 MnO2 + 4 Cs → Cs4Mn3O6   -7.42 ± 0.3 eV
ScI3 + SbI3: no products of lower energy found
LaN + HoN: no products of lower energy found
TbF3 + CaF2: no products of lower energy found
FeF2 + 2 Li → Fe + 2 LiF   -5.45 ± 0.1 eV
CF4 + PuF4: no products of lower energy found


# Crystal structures (±0.7 kcal/mol per atom)

### Mn3ReO6
Space group P2_1/c (No. 14), 20 atoms in the conventional cell
Cell: a = 5.271 Å, b = 5.358 Å, c = 9.299 Å, β = 124.25 °
Mn ×2 at 0.0000 0.0000 0.0000; neighbours 6 O at 2.06–2.20 Å
Mn ×4 at 0.2415 0.0469 0.7404; neighbours 6 O at 2.09–2.63 Å
Re ×2 at 0.5000 0.5000 0.0000; neighbours 6 O at 1.87–1.96 Å
O ×4 at 0.7237 0.2011 0.0721; neighbours 1 Re at 1.87 Å, 3 Mn at 2.12–2.63 Å
O ×4 at 0.8687 0.6715 0.0563; neighbours 1 Re at 1.94 Å, 3 Mn at 2.06–2.57 Å
O ×4 at 0.3834 0.0731 0.2632; neighbours 1 Re at 1.96 Å, 3 Mn at 2.10–2.16 Å
Volume 108.5 Å³ per formula unit, formation energy −430 kcal/mol

### MnReO4
Space group P-1 (No. 2), 12 atoms in the conventional cell
Cell: a = 4.755 Å, b = 5.076 Å, c = 5.615 Å, α = 88.60 °, β = 89.58 °, γ = 87.34 °
Mn ×2 at 0.4960 0.7449 0.3223; neighbours 6 O at 2.09–2.26 Å
Re ×2 at 0.0058 0.7555 0.8312; neighbours 6 O at 1.77–2.10 Å
O ×2 at 0.7440 0.8855 0.6326; neighbours 1 Re at 1.77 Å, 2 Mn at 2.17–2.26 Å
O ×2 at 0.2645 0.6084 0.6261; neighbours 1 Re at 1.83 Å, 2 Mn at 2.09–2.14 Å
O ×2 at 0.7822 0.9460 0.1054; neighbours 2 Re at 1.90–2.10 Å, 1 Mn at 2.10 Å
O ×2 at 0.1981 0.5709 0.1080; neighbours 2 Re at 1.98–2.00 Å, 1 Mn at 2.10 Å
Volume 67.7 Å³ per formula unit, formation energy −244 kcal/mol

### MnRh2O4
Space group Fd-3m (No. 227), 56 atoms in the conventional cell, origin choice 2
Cell: a = 8.580 Å
Mn ×8 at 0.8750 0.8750 0.3750; neighbours 4 O at 2.05 Å
Rh ×16 at 0.7500 0.7500 0.0000; neighbours 6 O at 2.04 Å
O ×32 at 0.9872 0.7628 0.9872; neighbours 3 Rh at 2.04 Å, 1 Mn at 2.05 Å
Volume 79.0 Å³ per formula unit, formation energy −205 kcal/mol

### Sr4MnRuO8
Space group Cmmm (No. 65), 28 atoms in the conventional cell
Cell: a = 5.516 Å, b = 12.370 Å, c = 5.515 Å
Sr ×4 at 0.5000 0.3575 0.0000; neighbours 9 O at 2.43–2.77 Å
Sr ×4 at 0.0000 0.3553 0.5000; neighbours 9 O at 2.46–2.76 Å
Mn ×2 at 0.0000 0.0000 0.5000; neighbours 6 O at 1.94–1.97 Å
Ru ×2 at 0.0000 0.5000 0.0000; neighbours 6 O at 1.93–1.99 Å
O ×8 at 0.2531 0.0000 0.7530; neighbours 1 Ru at 1.93 Å, 1 Mn at 1.97 Å, 4 Sr at 2.63–2.65 Å
O ×4 at 0.5000 0.1606 0.0000; neighbours 1 Ru at 1.99 Å, 5 Sr at 2.43–2.77 Å
O ×4 at 0.0000 0.1566 0.5000; neighbours 1 Mn at 1.94 Å, 5 Sr at 2.46–2.76 Å
Volume 188.1 Å³ per formula unit, formation energy −823 kcal/mol

### Sr4MnRuO8
Space group P4/mmm (No. 123), 14 atoms in the conventional cell
Cell: a = 3.825 Å, c = 12.543 Å
Sr ×2 at 0.5000 0.5000 0.1395; neighbours 9 O at 2.48–2.71 Å
Sr ×2 at 0.0000 0.0000 0.6517; neighbours 9 O at 2.42–2.71 Å
Mn ×1 at 0.0000 0.0000 0.0000; neighbours 6 O at 1.91–1.94 Å
Ru ×1 at 0.5000 0.5000 0.5000; neighbours 6 O at 1.91–2.04 Å
O ×2 at 0.5000 0.0000 0.5000; neighbours 2 Ru at 1.91 Å, 4 Sr at 2.70 Å
O ×2 at 0.0000 0.5000 0.0000; neighbours 2 Mn at 1.91 Å, 4 Sr at 2.59 Å
O ×2 at 0.5000 0.5000 0.3370; neighbours 1 Ru at 2.04 Å, 5 Sr at 2.48–2.71 Å
O ×2 at 0.0000 0.0000 0.8450; neighbours 1 Mn at 1.94 Å, 5 Sr at 2.42–2.71 Å
Volume 183.5 Å³ per formula unit, formation energy −823 kcal/mol

### MnS2O8
Space group R3 (No. 146), 99 atoms in the conventional cell
Cell: a = 7.891 Å, c = 21.925 Å
Mn ×3 at 0.0000 0.0000 0.6459; neighbours 6 O at 1.88–1.93 Å
Mn ×3 at 0.0000 0.0000 0.3545; neighbours 6 O at 1.85–1.89 Å
Mn ×3 at 0.6667 0.3333 0.4855; neighbours 6 O at 1.87–1.89 Å
S ×9 at 0.3821 0.0562 0.5848; neighbours 4 O at 1.40–1.52 Å
S ×9 at 0.3300 0.3746 0.4175; neighbours 4 O at 1.41–1.51 Å
O ×9 at 0.5103 0.8839 0.3590; neighbours 1 S at 1.51 Å, 1 Mn at 1.88 Å
O ×9 at 0.4493 0.9221 0.5802; neighbours 1 S at 1.40 Å
O ×9 at 0.4379 0.1962 0.5314; neighbours 1 S at 1.52 Å, 1 Mn at 1.87 Å
O ×9 at 0.1658 0.9668 0.5881; neighbours 1 S at 1.49 Å, 1 Mn at 1.93 Å
O ×9 at 0.5311 0.4204 0.4348; neighbours 1 S at 1.49 Å, 1 Mn at 1.89 Å
O ×9 at 0.2263 0.4182 0.4611; neighbours 1 S at 1.41 Å
O ×9 at 0.2269 0.1605 0.4009; neighbours 1 S at 1.51 Å, 1 Mn at 1.89 Å
O ×9 at 0.8170 0.2651 0.6406; neighbours 1 S at 1.50 Å, 1 Mn at 1.85 Å
Volume 131.4 Å³ per formula unit, formation energy −364 kcal/mol